Crystal structure (computed, from a machine-learned potential, ±0.03 eV per atom)

### Li3NbO4
Space group I-43m (No. 217), 64 atoms in the conventional cell
Cell: a = 8.362 Å
Li ×24 at 0.1212 0.6063 0.1212; neighbours 6 O at 2.04–2.35 Å
Nb ×8 at 0.3595 0.3595 0.6405; neighbours 6 O at 1.87–2.15 Å
O ×24 at 0.6229 0.8627 0.6229; neighbours 1 Nb at 1.87 Å, 5 Li at 2.04–2.15 Å
O ×8 at 0.8866 0.8866 0.8866; neighbours 3 Nb at 2.15 Å, 3 Li at 2.35 Å
Volume 73.1 Å³ per formula unit, formation energy −21.26 eV per formula unit

Crystal structures (±0.03 eV/atom)

### LiNbO3
Space group C2/m (No. 12), 20 atoms in the conventional cell
Cell: a = 5.012 Å, b = 9.581 Å, c = 5.007 Å, β = 102.27 °
Li ×4 at 0.5000 0.1591 0.0000
Nb ×4 at 0.5000 0.3432 0.5000
O ×4 at 0.2013 0.0000 0.7066
O ×8 at 0.7551 0.2058 0.7371
Volume 58.7 Å³ per formula unit, formation energy -2.715 eV/atom

### Li8NbO6
Space group P-1 (No. 2), 15 atoms in the conventional cell
Cell: a = 5.312 Å, b = 5.441 Å, c = 5.892 Å, α = 91.37 °, β = 115.60 °, γ = 118.93 °
Li ×2 at 0.8713 0.7633 0.3632
Li ×2 at 0.4110 0.8972 0.6455
Li ×2 at 0.7355 0.5026 0.6326
Li ×2 at 0.2990 0.6305 0.9755
Nb ×1 at 0.0000 0.0000 0.0000
O ×2 at 0.1294 0.9061 0.7545
O ×2 at 0.1575 0.7630 0.2430
O ×2 at 0.4821 0.3904 0.2402
Volume 128.4 Å³ per formula unit, formation energy -2.242 eV/atom